Polymorphs of SrMg6BiO8 (calculated, ±10 kJ/mol)

a) P4/mmm, 193.7 Å³ per formula unit, energy above the lowest 370.6 kJ/mol; a = 4.613 Å, c = 9.100 Å
   Sr: 6 O at 2.27–2.31 Å
   Mg: 6 O at 2.24–2.31 Å
   Bi: 6 O at 2.28–2.31 Å
   O: 0 to 2 Sr at 2.27–2.31 Å, 0 to 2 Bi at 2.28–2.31 Å, 4 to 6 Mg at 2.24–2.31 Å

b) Cm, 194.1 Å³ per formula unit, energy above the lowest 0.0 kJ/mol; a = 6.011 Å, b = 6.011 Å, c = 10.744 Å, β = 90.1 °
   Sr: 5 O at 2.53–2.63 Å
   Mg: 5 to 6 O at 1.95–2.54 Å
   Bi: 5 O at 2.18–2.70 Å
   O: 1 to 6 Mg at 1.95–2.54 Å, 0 to 2 Sr at 2.53–2.63 Å, 0 to 2 Bi at 2.18–2.70 Å